Crystal structure (calculated, ±0.05 eV/atom)

Au4Zn
Space group R-3m (No. 166), 15 atoms in the conventional cell
Cell: a = 2.882 Å, c = 33.895 Å
Zn ×3 at 0.0000 0.0000 0.0000
Au ×6 at 0.6667 0.3333 0.7287
Au ×6 at 0.0000 0.0000 0.7988
Volume 81.3 Å³ per formula unit, formation energy -0.077 eV/atom